Relaxed crystal structures (calculated, machine-learned potential, ±0.7 kcal/mol per atom)

Co3SbO8
Space group R-3m (No. 166), 36 atoms in the conventional cell
Cell: a = 5.784 Å, c = 13.194 Å
Co ×9 at 0.5000 0.5000 0.0000; neighbours 6 O at 1.89 Å
Sb ×3 at 0.0000 0.0000 0.0000; neighbours 6 O at 1.98 Å
O ×18 at 0.0131 0.5065 0.2604; neighbours 2 Co at 1.90 Å, 1 Sb at 1.98 Å
O ×6 at 0.3333 0.6667 0.9324; neighbours 3 Co at 1.89 Å
Volume 127.4 Å³ per formula unit, formation energy −306 kcal/mol
Same arrangement of atoms: Co3TeO8, NiMn3O8, Mn3CrO8, Co3FeO8

Co2Sb2O7
Space group Fd-3m (No. 227), 88 atoms in the conventional cell, origin choice 2
Cell: a = 9.986 Å
Co ×16 at 0.5000 0.7500 0.2500; neighbours 8 O at 2.16–2.45 Å
Sb ×16 at 0.5000 0.2500 0.2500; neighbours 6 O at 1.94 Å
O ×48 at 0.8750 0.8750 0.5800; neighbours 2 Sb at 1.94 Å, 2 Co at 2.45 Å
O ×8 at 0.6250 0.6250 0.1250; neighbours 4 Co at 2.16 Å
Volume 124.5 Å³ per formula unit, formation energy −363 kcal/mol
Same arrangement of atoms: Nd2Tc2O7, Eu2Zr2O7, Sc2Si2O7, Ca2Ta2O7